## HgO polymorphs (calculated, machine-learned potential, ±0.3 kcal/mol)

1) Fm-3m, 27.9 Å³ per formula unit, relative energy 5.6 kcal/mol
   Hg: 6 O at 2.41 Å
   O: 6 Hg at 2.41 Å

2) P3_221, 31.9 Å³ per formula unit, relative energy 0.1 kcal/mol
   Hg: 2 O at 2.03 Å
   O: 2 Hg at 2.03 Å

3) P2_1/m, 31.9 Å³ per formula unit, relative energy 0.0 kcal/mol
   Hg: 2 O at 2.03 Å
   Hg: 2 O at 2.03 Å
   O: 2 Hg at 2.03 Å
   O: 2 Hg at 2.03 Å

4) Pnma, 31.9 Å³ per formula unit, relative energy 0.0 kcal/mol
   Hg: 2 O at 2.03 Å
   O: 2 Hg at 2.03 Å

5) P3_121, 31.8 Å³ per formula unit, relative energy 0.1 kcal/mol
   Hg: 2 O at 2.03 Å
   O: 2 Hg at 2.03 Å

* * *

## Crystal structures (±0.03 eV/atom)

### HgV4O10
Space group C2/m (No. 12), 60 atoms in the conventional cell
Cell: a = 22.269 Å, b = 3.616 Å, c = 9.547 Å, β = 91.72 °
V ×4 at 0.8113 0.0000 0.9635
V ×4 at 0.8981 0.5000 0.5583
V ×4 at 0.7428 0.0000 0.2700
V ×4 at 0.8799 0.0000 0.3008
Hg ×4 at 0.5179 0.0000 0.1259
O ×4 at 0.6801 0.5000 0.8313
O ×4 at 0.7699 0.0000 0.7766
O ×4 at 0.7109 0.0000 0.0399
O ×4 at 0.6589 0.0000 0.3363
O ×4 at 0.5389 0.0000 0.3425
O ×4 at 0.9030 0.0000 0.4995
O ×4 at 0.6259 0.0000 0.6454
O ×4 at 0.6193 0.5000 0.0757
O ×4 at 0.7794 0.0000 0.4161
O ×4 at 0.5606 0.5000 0.7886
Volume 192.1 Å³ per formula unit, formation energy −2.185 eV/atom

### Hg2W2O7
Space group C2/c (No. 15), 88 atoms in the conventional cell
Cell: a = 12.155 Å, b = 7.618 Å, c = 14.290 Å, β = 105.28 °
Hg ×8 at 0.5848 0.3418 0.0649
Hg ×8 at 0.5639 0.8200 0.0626
W ×8 at 0.8424 0.0107 0.1837
W ×8 at 0.6522 0.0185 0.3110
O ×8 at 0.8508 0.9536 0.0690
O ×8 at 0.8164 0.0190 0.3314
O ×8 at 0.6335 0.2438 0.2748
O ×8 at 0.6833 0.9587 0.1699
O ×8 at 0.6463 0.0298 0.4301
O ×8 at 0.6762 0.2562 0.8270
O ×4 at 0.5000 0.4769 0.7500
O ×4 at 0.5000 0.9460 0.2500
Volume 159.6 Å³ per formula unit, formation energy −1.729 eV/atom

### HgWO4
Space group Cmce (No. 64), 48 atoms in the conventional cell
Cell: a = 7.374 Å, b = 14.630 Å, c = 5.181 Å
Hg ×8 at 0.7500 0.3175 0.7500
W ×8 at 0.0000 0.0860 0.6901
O ×8 at 0.7500 0.1435 0.7500
O ×8 at 0.0000 0.3089 0.9624
O ×8 at 0.8457 0.0000 0.5000
O ×8 at 0.0000 0.4164 0.5265
Volume 69.9 Å³ per formula unit, formation energy −1.428 eV/atom

### Hg2W2O7
Space group P-1 (No. 2), 11 atoms in the conventional cell
Cell: a = 3.881 Å, b = 6.072 Å, c = 7.198 Å, α = 104.01 °, β = 92.50 °, γ = 90.62 °
Hg ×2 at 0.1719 0.1480 0.6230
W ×2 at 0.5494 0.6906 0.8712
O ×2 at 0.0073 0.6917 0.8962
O ×2 at 0.4776 0.3676 0.8387
O ×2 at 0.4843 0.7053 0.6353
O ×1 at 0.5000 0.0000 0.0000
Volume 164.4 Å³ per formula unit, formation energy −1.726 eV/atom

### Hg2WO4
Space group C2/c (No. 15), 28 atoms in the conventional cell
Cell: a = 8.696 Å, b = 11.477 Å, c = 4.915 Å, β = 114.75 °
Hg ×8 at 0.3589 0.8904 0.0226
W ×4 at 0.5000 0.4017 0.2500
O ×8 at 0.6448 0.3057 0.2038
O ×8 at 0.1334 0.9510 0.6528
Volume 111.4 Å³ per formula unit, formation energy −1.453 eV/atom

### Hg2Y2O5
Space group P-1 (No. 2), 18 atoms in the conventional cell
Cell: a = 3.496 Å, b = 7.368 Å, c = 11.431 Å, α = 85.32 °, β = 88.03 °, γ = 81.22 °
Y ×2 at 0.1303 0.8291 0.8363
Y ×2 at 0.7142 0.6253 0.6126
Hg ×2 at 0.6937 0.6286 0.1113
Hg ×2 at 0.8391 0.1821 0.6703
O ×2 at 0.6517 0.7213 0.9404
O ×2 at 0.6251 0.8699 0.7027
O ×2 at 0.2157 0.6647 0.4855
O ×2 at 0.0583 0.8726 0.1575
O ×2 at 0.2319 0.5402 0.7330
Volume 145.0 Å³ per formula unit, formation energy −2.305 eV/atom

* * *

## HgR2O4 (C2/m), R = La, Nd, Sm, Eu and Gd (±0.7 kcal/mol per atom)

| compound | a (Å) | b (Å) | c (Å) | β (°) | volume per formula unit (Å³) | R–O distance (Å) | formation energy (kcal/mol) |
| --- | --- | --- | --- | --- | --- | --- | --- |
| HgLa2O4 | 14.035 | 3.895 | 10.351 | 120.5 | 121.9 | 2.36 | -462 |
| HgNd2O4 | 13.773 | 3.769 | 10.188 | 121.3 | 113.0 | 2.30 | -463 |
| HgSm2O4 | 13.662 | 3.712 | 10.121 | 121.7 | 109.2 | 2.27 | -464 |
| HgEu2O4 | 13.636 | 3.690 | 10.104 | 121.9 | 107.9 | 2.25 | -425 |
| HgGd2O4 | 13.598 | 3.667 | 10.083 | 122.0 | 106.6 | 2.24 | -468 |

* * *

## Bond lengths by coordination number

| bond | neighbours | average length, median (Å) | average length, middle 80% (Å) | crystals | example |
| --- | --- | --- | --- | --- | --- |
| Hg–O | 1 | 2.64 | 2.45–2.78 | 5 | MgHg8N4O16 |
| Hg–O | 2 | 1.99 | 1.96–2.03 | 70 | Ba10Cu5Hg5O21 |
| Hg–O | 3 | 2.21 | 2.18–2.40 | 9 | Hg4SbO6 |
| Hg–O | 4 | 2.19 | 2.01–2.28 | 17 | HgCr2O4 |
| Hg–O | 5 | 2.30 | 2.28–2.44 | 6 | TlBa2CuHgO6 |
| Hg–O | 6 | 2.35 | 2.26–2.53 | 37 | Hg3Se4O12 |
| Hg–O | 8 | 2.45 | 2.35–2.48 | 4 | HgPd2P2O8 |
| Hg–O | 12 | 2.64 | 2.54–2.75 | 5 | HgSiO3 |

* * *

## G2HgO2 (I4/mmm), G = K, Rb and Cs (±0.03 eV per atom)

K2HgO2: a 3.875 Å; c 13.916 Å; volume per formula unit 104.5 Å³; G–O distance 2.63 Å; energy of formation -6.20 eV per formula unit. Rb2HgO2: a 4.089 Å; c 14.202 Å; volume per formula unit 118.7 Å³; G–O distance 2.76 Å; energy of formation -6.05 eV per formula unit. Cs2HgO2: a 4.348 Å; c 14.483 Å; volume per formula unit 136.9 Å³; G–O distance 2.90 Å; energy of formation -6.11 eV per formula unit.

* * *

## Crystal structure (±0.03 eV/atom)

### HgO
Space group P3_221 (No. 154), 6 atoms in the conventional cell
Cell: a = 3.574 Å, c = 8.647 Å
Hg ×3 at 0.7562 0.7562 0.5000
O ×3 at 0.4628 0.4628 0.0000
Volume 31.9 Å³ per formula unit, formation energy -0.462 eV/atom

* * *

## Lowest-energy products of mixtures of solids, 0 K

HgO + MnO2: no products of lower energy found
LaF3 + TaF5: no products of lower energy found
ErF3 + ScF3: no products of lower energy found
LuBr3 + Ni: no products of lower energy found

* * *

## Coordination of Hg by O alone, 445 crystal sites

| neighbours | share |
| --- | --- |
| 2 | 17% |
| 3 | 12% |
| 4 | 21% |
| 5 | 11% |
| 6 | 30% |
| 7 | 5% |
| 8 | 2% |
| other | 2% |

* * *

## Lowest-energy products of mixtures of solids, 0 K

HgO + Tl2O3: no products of lower energy found

ScBr3 + AsBr3: no products of lower energy found

PbCl2 + TlCl3: no products of lower energy found

TcS2 + HfS2: no products of lower energy found

PtTe2 + Y2Te3: no products of lower energy found

3 WTe2 + 4 Y → 3 W + 2 Y2Te3
Formation energies (kJ/mol): WTe2 -45.04; Y 0.00; W 0.00; Y2Te3 -811.76.
ΔE = 3×(0.00) + 2×(-811.76) − 3×(-45.04) − 4×(0.00) ≈ -1488 ± 50 kJ/mol

4 Hg2Br2 + 3 Nb → 8 Hg + Nb3Br8
Formation energies (kJ/mol): Hg2Br2 -190.6; Nb 0.0; Hg 0.0; Nb3Br8 -1151.6.
ΔE = 8×(0.0) + 1×(-1151.6) − 4×(-190.6) − 3×(0.0) ≈ -389 ± 40 kJ/mol

GdCl3 + CuCl2: no products of lower energy found

* * *

## Bond lengths by coordination number

bond,neighbours,"average length, median (Å)","average length, middle 80% (Å)",crystals,example
Hg(II)–O,2,1.97,1.95–2.03,21,SrHgO2